## AXGe2, space group Cmcm: distance from A to its nearest neighbours in Å (calculated)

| A \ X | Co | Ni | Cu |
| --- | --- | --- | --- |
| La | 3.18 | 3.19 | 3.22 |
| Ce | 3.15 | 3.16 | 3.19 |
| Pr | 3.14 | 3.15 | 3.17 |
| Nd | 3.13 | 3.15 | 3.16 |
| Sm | 3.12 | 3.12 |  |
| Tb | 3.10 | 3.09 |  |


## APtX, space group Pnma: volume per formula unit in Å³ (±2%)

A \ X	Si	Ge	Sn
Sm		58.7	65.6
Tb	55.2	57.1	63.9
Dy	54.6	56.5	
Ho	54.1	56.0	
Er	53.6	55.6	
Tm	53.2	55.2	
Lu	52.3	54.3	


## AYbX2, space group Fm-3m: formation energy in eV/atom (±0.05 eV/atom)

| A \ X | Zn | Cd | Hg |
| --- | --- | --- | --- |
| La | −0.298 | −0.362 |  |
| Pr | −0.304 | −0.358 |  |
| Pm | −0.305 | −0.354 | −0.654 |
| Dy | −0.302 |  | −0.650 |
| Ho | −0.306 |  | −0.649 |
| Er | −0.300 |  | −0.642 |